## Relaxed crystal structures (calculated, ±5 kJ/mol per atom)

### LuMo6S8
Space group R-3 (No. 148), 45 atoms in the conventional cell
Cell: a = 8.997 Å, c = 11.231 Å
Lu ×3; neighbours 8 S at 2.66–2.91 Å
Mo ×18; neighbours 5 S at 2.40–2.57 Å, 4 Mo at 2.65–2.70 Å
S ×6; neighbours 3 Mo at 2.40 Å, 1 Lu at 2.66 Å
S ×18; neighbours 4 Mo at 2.43–2.57 Å, 1 Lu at 2.91 Å
Volume 262.5 Å³ per formula unit, formation energy -1461 kJ/mol
Same arrangement of atoms: LaMo6S8, LuMo6Se8, CeMo6S8, HoMo6Se8

---

### Lu6MoSb2
Space group P-62m (No. 189), 9 atoms in the conventional cell
Cell: a = 7.901 Å, c = 4.247 Å
Lu ×3; neighbours 1 Mo at 3.13 Å, 4 Sb at 3.22 Å, 12 Lu at 3.46–4.25 Å
Lu ×3; neighbours 2 Mo at 2.85 Å, 2 Sb at 3.07 Å, 10 Lu at 3.29–4.25 Å
Sb ×2; neighbours 9 Lu at 3.07–3.22 Å
Mo ×1; neighbours 9 Lu at 2.85–3.13 Å
Volume 229.6 Å³ per formula unit, formation energy -528 kJ/mol
Same arrangement of atoms: Dy6MnBi2, Ho6FeBi2, Er6MnSb2, Lu6MnSb2

---

### LuMo6Se8
Space group R-3 (No. 148), 45 atoms in the conventional cell
Cell: a = 9.337 Å, c = 11.708 Å
Lu ×3; neighbours 8 Se at 2.76–3.01 Å
Mo ×18; neighbours 5 Se at 2.51–2.71 Å, 4 Mo at 2.67–2.72 Å
Se ×6; neighbours 3 Mo at 2.51 Å, 1 Lu at 2.76 Å
Se ×18; neighbours 4 Mo at 2.56–2.71 Å, 1 Lu at 3.01 Å
Volume 294.6 Å³ per formula unit, formation energy -1166 kJ/mol
Same arrangement of atoms: DyMo6S8, CeMo6S8, PrMo6S8, SmMo6Se8

---

### Lu2Mo3Si4
Space group Pnma (No. 62), 36 atoms in the conventional cell
Cell: a = 6.623 Å, b = 12.743 Å, c = 6.864 Å
Lu ×8; neighbours 7 Si at 2.75–2.97 Å, 7 Mo at 3.18–3.66 Å, 4 Lu at 3.31–4.00 Å
Si ×8; neighbours 1 Si at 2.50 Å, 4 Mo at 2.51–2.62 Å, 4 Lu at 2.75–2.97 Å
Si ×4; neighbours 6 Mo at 2.52–2.73 Å, 1 Si at 2.54 Å, 2 Lu at 2.87 Å
Si ×4; neighbours 1 Si at 2.54 Å, 4 Mo at 2.57–2.64 Å, 4 Lu at 2.76–2.83 Å
Mo ×8; neighbours 6 Si at 2.51–2.61 Å, 5 Mo at 2.99–3.50 Å, 5 Lu at 3.18–3.66 Å
Mo ×4; neighbours 6 Si at 2.57–2.73 Å, 4 Mo at 2.99–3.02 Å, 4 Lu at 3.19 Å
Volume 144.8 Å³ per formula unit, formation energy -613 kJ/mol

---

### Lu2N3
Space group Ia-3 (No. 206), 80 atoms in the conventional cell
Cell: a = 10.585 Å
Lu ×8; neighbours 6 N at 2.28 Å
Lu ×24; neighbours 6 N at 2.24–2.33 Å
N ×48; neighbours 4 Lu at 2.24–2.33 Å
Volume 74.1 Å³ per formula unit, formation energy -236 kJ/mol
Same arrangement of atoms: Ho2O3, Tb2O3, Ce2O3, Y2O3

---

### LuN3O13
Space group P2_1/c (No. 14), 68 atoms in the conventional cell
Cell: a = 7.088 Å, b = 9.404 Å, c = 15.220 Å, β = 113.80 °
Lu ×4; neighbours 9 O at 2.26–2.72 Å
N ×4; neighbours 3 O at 1.19–1.30 Å
N ×4; neighbours 3 O at 1.20–1.29 Å
N ×4; neighbours 3 O at 1.20–1.29 Å
O ×4; neighbours 1 N at 1.28 Å, 1 Lu at 2.32 Å
O ×4; neighbours 1 N at 1.30 Å, 1 Lu at 2.29 Å
O ×4; neighbours 1 N at 1.19 Å
O ×4; neighbours 1 N at 1.28 Å, 1 Lu at 2.29 Å
O ×4; neighbours 1 N at 1.29 Å, 1 Lu at 2.26 Å
O ×4; neighbours 1 N at 1.20 Å
O ×4; neighbours 1 N at 1.29 Å, 1 Lu at 2.29 Å
O ×4; neighbours 1 N at 1.27 Å, 1 Lu at 2.34 Å
O ×4; neighbours 1 N at 1.20 Å
O ×4; neighbours 1 O at 1.20 Å, 1 Lu at 2.72 Å
O ×4; neighbours 1 Lu at 2.45 Å
O ×4; neighbours 1 Lu at 2.49 Å
O ×4; neighbours 1 O at 1.20 Å
Volume 232.1 Å³ per formula unit, formation energy -664 kJ/mol

---

### LuN7O15
Space group P1 (No. 1), 69 atoms in the conventional cell
Cell: a = 10.338 Å, b = 10.465 Å, c = 10.555 Å, α = 92.88 °, β = 90.92 °, γ = 117.21 °
Lu: neighbours 8 to 9 O at 2.27–2.60 Å
N: neighbours 0 to 3 O at 1.07–1.30 Å
O: neighbours 1 N at 1.07–1.30 Å, 0 to 1 Lu at 2.27–2.60 Å
Volume 337.8 Å³ per formula unit, formation energy -755 kJ/mol

---

### NaLu3
Space group I4/mmm (No. 139), 8 atoms in the conventional cell
Cell: a = 4.831 Å, c = 10.330 Å
Na ×2; neighbours 12 Lu at 3.42–3.54 Å
Lu ×4; neighbours 8 Lu at 3.42–3.54 Å, 4 Na at 3.54 Å
Lu ×2; neighbours 4 Na at 3.42 Å, 8 Lu at 3.54 Å
Volume 120.5 Å³ per formula unit, formation energy 143 kJ/mol
Same arrangement of atoms: IrRh3, Fe3Au, MgHf3, Be3Ni